## Relaxed crystal structures (computed, ±0.05 eV/atom)

### Gd2WO6
Space group C2/c (No. 15), 72 atoms in the conventional cell
Cell: a = 16.316 Å, b = 11.099 Å, c = 5.395 Å, β = 107.50 °
Gd ×4 at 0.0000 0.3912 0.2500; neighbours 8 O at 2.24–2.76 Å
Gd ×4 at 0.0000 0.8675 0.2500; neighbours 8 O at 2.27–2.47 Å
Gd ×8 at 0.8282 0.3839 0.6145; neighbours 8 O at 2.20–2.65 Å
W ×8 at 0.6536 0.3536 0.9349; neighbours 6 O at 1.80–2.83 Å
O ×8 at 0.7329 0.4493 0.8593; neighbours 1 W at 1.81 Å, 2 Gd at 2.43–2.54 Å
O ×8 at 0.5800 0.4653 0.9822; neighbours 1 W at 1.80 Å, 2 Gd at 2.39–2.47 Å
O ×8 at 0.7319 0.2937 0.2324; neighbours 2 W at 1.85–2.83 Å, 2 Gd at 2.40–2.45 Å
O ×8 at 0.1038 0.7793 0.6235; neighbours 1 W at 1.83 Å, 3 Gd at 2.42–2.76 Å
O ×8 at 0.0766 0.7376 0.0796; neighbours 1 W at 2.11 Å, 3 Gd at 2.27–2.33 Å
O ×8 at 0.0918 0.4844 0.0790; neighbours 4 Gd at 2.20–2.39 Å
Volume 116.5 Å³ per formula unit, formation energy −3.258 eV/atom

### Nb2MnRe
Space group C2/m (No. 12), 8 atoms in the conventional cell
Cell: a = 5.472 Å, b = 8.815 Å, c = 2.726 Å, β = 109.29 °
Mn ×2 at 0.5000 0.0000 0.5000; neighbours 8 Nb at 2.71–3.13 Å, 2 Mn at 2.73 Å, 4 Re at 2.74–3.16 Å
Nb ×4 at 0.2500 0.2500 0.0000; neighbours 4 Re at 2.71–3.13 Å, 4 Mn at 2.71–3.13 Å, 6 Nb at 2.73–3.16 Å
Re ×2 at 0.0000 0.0000 0.5000; neighbours 8 Nb at 2.71–3.13 Å, 2 Re at 2.73 Å, 4 Mn at 2.74–3.16 Å
Volume 62.1 Å³ per formula unit, formation energy −0.045 eV/atom

### H8N2SO4
Space group P1 (No. 1), 60 atoms in the conventional cell
Cell: a = 5.895 Å, b = 7.827 Å, c = 10.349 Å, α = 89.77 °, β = 88.40 °, γ = 89.29 °
H ×1 at 0.1705 0.3290 0.4812; neighbours 1 N at 1.03 Å
H ×1 at 0.1427 0.8093 0.0114; neighbours 1 N at 1.03 Å
H ×1 at 0.6424 0.6852 0.5142; neighbours 1 N at 1.03 Å
H ×1 at 0.8585 0.1836 0.9887; neighbours 1 N at 1.03 Å
H ×1 at 0.2311 0.4114 0.3342; neighbours 1 N at 1.02 Å
H ×1 at 0.1780 0.9435 0.1310; neighbours 1 N at 1.03 Å
H ×1 at 0.6875 0.5584 0.6391; neighbours 1 N at 1.03 Å
H ×1 at 0.8252 0.0715 0.8558; neighbours 1 N at 1.03 Å
H ×1 at 0.2730 0.0170 0.7965; neighbours 1 N at 1.02 Å
H ×1 at 0.2304 0.5197 0.7020; neighbours 1 N at 1.02 Å
H ×1 at 0.7258 0.9840 0.2036; neighbours 1 N at 1.02 Å
H ×1 at 0.7680 0.4849 0.2972; neighbours 1 N at 1.02 Å
H ×1 at 0.2921 0.4119 0.8376; neighbours 1 N at 1.03 Å
H ×1 at 0.2190 0.9112 0.6599; neighbours 1 N at 1.03 Å
H ×1 at 0.7068 0.5901 0.1606; neighbours 1 N at 1.03 Å
H ×1 at 0.7777 0.0881 0.3411; neighbours 1 N at 1.03 Å
H ×1 at 0.2333 0.1990 0.3578; neighbours 1 N at 1.02 Å
H ×1 at 0.3950 0.8116 0.0847; neighbours 1 N at 1.03 Å
H ×1 at 0.6693 0.7693 0.6627; neighbours 1 N at 1.02 Å
H ×1 at 0.8165 0.2872 0.8490; neighbours 1 N at 1.02 Å
H ×1 at 0.8981 0.6883 0.5846; neighbours 1 N at 1.03 Å
H ×1 at 0.6025 0.1839 0.9187; neighbours 1 N at 1.03 Å
H ×1 at 0.4376 0.3185 0.4166; neighbours 1 N at 1.03 Å
H ×1 at 0.1655 0.7341 0.1634; neighbours 1 N at 1.02 Å
H ×1 at 0.1684 0.1229 0.6701; neighbours 1 N at 1.03 Å
H ×1 at 0.3444 0.6228 0.8243; neighbours 1 N at 1.03 Å
H ×1 at 0.5696 0.9485 0.3367; neighbours 1 N at 1.03 Å
H ×1 at 0.9240 0.4536 0.1620; neighbours 1 N at 1.03 Å
H ×1 at 0.8408 0.8773 0.3259; neighbours 1 N at 1.03 Å
H ×1 at 0.6569 0.3789 0.1752; neighbours 1 N at 1.03 Å
H ×1 at 0.4365 0.0449 0.6649; neighbours 1 N at 1.03 Å
H ×1 at 0.0763 0.5507 0.8377; neighbours 1 N at 1.03 Å
S ×1 at 0.2663 0.2593 0.0786; neighbours 4 O at 1.47–1.49 Å
S ×1 at 0.2411 0.7560 0.4217; neighbours 4 O at 1.47 Å
S ×1 at 0.7386 0.7434 0.9226; neighbours 4 O at 1.47–1.49 Å
S ×1 at 0.7625 0.2433 0.5798; neighbours 4 O at 1.47–1.49 Å
N ×1 at 0.2672 0.3151 0.3973; neighbours 4 H at 1.02 Å
N ×1 at 0.2215 0.8233 0.0980; neighbours 4 H at 1.02 Å
N ×1 at 0.7255 0.6764 0.6003; neighbours 4 H at 1.02 Å
N ×1 at 0.7761 0.1818 0.9024; neighbours 4 H at 1.02 Å
N ×1 at 0.2731 0.0240 0.6983; neighbours 4 H at 1.02 Å
N ×1 at 0.2366 0.5262 0.8000; neighbours 4 H at 1.02 Å
N ×1 at 0.7306 0.9742 0.3016; neighbours 4 H at 1.02 Å
N ×1 at 0.7631 0.4767 0.1991; neighbours 4 H at 1.02 Å
O ×1 at 0.2254 0.4431 0.0980; neighbours 1 S at 1.47 Å
O ×1 at 0.2667 0.9413 0.4022; neighbours 1 S at 1.47 Å
O ×1 at 0.7796 0.5589 0.9074; neighbours 1 S at 1.47 Å
O ×1 at 0.7354 0.0590 0.6009; neighbours 1 S at 1.47 Å
O ×1 at 0.3004 0.2205 0.9389; neighbours 1 S at 1.49 Å
O ×1 at 0.1968 0.7186 0.5610; neighbours 1 S at 1.49 Å
O ×1 at 0.6969 0.7850 0.0613; neighbours 1 S at 1.49 Å
O ×1 at 0.7497 0.2847 0.4400; neighbours 1 S at 1.49 Å
O ×1 at 0.0654 0.1645 0.1285; neighbours 1 S at 1.48 Å
O ×1 at 0.4513 0.6670 0.3783; neighbours 1 S at 1.47 Å
O ×1 at 0.5385 0.7982 0.8496; neighbours 1 S at 1.48 Å
O ×1 at 0.9877 0.2978 0.6250; neighbours 1 S at 1.49 Å
O ×1 at 0.9406 0.8369 0.8743; neighbours 1 S at 1.48 Å
O ×1 at 0.5830 0.3383 0.6517; neighbours 1 S at 1.47 Å
O ×1 at 0.4693 0.2025 0.1474; neighbours 1 S at 1.47 Å
O ×1 at 0.0478 0.6938 0.3475; neighbours 1 S at 1.48 Å
Volume 119.3 Å³ per formula unit, formation energy −0.914 eV/atom

### NiH3C5NO6
Space group Cc (No. 9), 64 atoms in the conventional cell
Cell: a = 12.960 Å, b = 7.800 Å, c = 8.275 Å, β = 121.77 °
Ni ×4 at 0.2473 0.2500 1.0000; neighbours 6 O at 1.87–2.07 Å
H ×4 at 0.2084 0.5565 0.7844; neighbours 1 C at 1.09 Å
H ×4 at 0.7867 0.5561 0.7163; neighbours 1 C at 1.09 Å
H ×4 at 0.9973 0.1363 0.7495; neighbours 1 C at 1.09 Å
C ×4 at 0.2684 0.4768 0.7609; neighbours 1 H at 1.09 Å, 2 O at 1.24–1.28 Å
C ×4 at 0.7263 0.4767 0.7391; neighbours 1 H at 1.09 Å, 2 O at 1.24–1.28 Å
C ×4 at 0.9973 0.2760 0.7498; neighbours 1 H at 1.09 Å, 2 O at 1.26 Å
C ×4 at 0.0361 0.7520 0.9227; neighbours 1 N at 1.24 Å
C ×4 at 0.9583 0.2442 0.0773; neighbours 1 N at 1.24 Å
N ×4 at 0.9974 0.7519 0.7501; neighbours 2 C at 1.24 Å
O ×4 at 0.3033 0.3329 0.8473; neighbours 1 C at 1.28 Å, 1 Ni at 1.87 Å
O ×4 at 0.6918 0.5244 0.8465; neighbours 1 C at 1.24 Å, 1 Ni at 2.07 Å
O ×4 at 0.0951 0.3579 0.8466; neighbours 1 C at 1.26 Å, 1 Ni at 1.89 Å
O ×4 at 0.6912 0.6670 0.1525; neighbours 1 C at 1.28 Å, 1 Ni at 1.87 Å
O ×4 at 0.3026 0.4758 0.1531; neighbours 1 C at 1.24 Å, 1 Ni at 2.07 Å
O ×4 at 0.8994 0.6421 0.1535; neighbours 1 C at 1.26 Å, 1 Ni at 1.89 Å
Volume 177.8 Å³ per formula unit, formation energy −0.338 eV/atom

### PrAl3
Space group P6_3/mmc (No. 194), 8 atoms in the conventional cell
Cell: a = 6.470 Å, c = 4.592 Å
Pr ×2 at 0.6667 0.3333 0.7500; neighbours 12 Al at 3.14–3.25 Å, 8 Pr at 4.38–4.59 Å
Al ×6 at 0.1423 0.2846 0.7500; neighbours 6 Al at 2.76–2.80 Å, 4 Pr at 3.14–3.25 Å
Volume 83.2 Å³ per formula unit, formation energy −0.503 eV/atom
Same arrangement of atoms: CeAl3, BaCd3, LaAl3, ThAl3

### Rb2FeF5
Space group Pnma (No. 62), 32 atoms in the conventional cell
Cell: a = 7.470 Å, b = 5.758 Å, c = 11.916 Å
Rb ×4 at 0.4848 0.2500 0.7756; neighbours 10 F at 2.78–3.04 Å
Rb ×4 at 0.1538 0.2500 0.0852; neighbours 11 F at 2.85–3.42 Å
Fe ×4 at 0.6632 0.2500 0.0633; neighbours 6 F at 1.88–2.03 Å
F ×8 at 0.1882 0.9898 0.8828; neighbours 1 Fe at 1.88 Å, 4 Rb at 2.85–2.96 Å
F ×4 at 0.7800 0.2500 0.9196; neighbours 1 Fe at 1.92 Å, 5 Rb at 2.78–3.42 Å
F ×4 at 0.5000 0.0000 0.0000; neighbours 2 Fe at 2.03 Å, 4 Rb at 3.04–3.13 Å
F ×4 at 0.9859 0.7500 0.6908; neighbours 1 Fe at 1.88 Å, 4 Rb at 2.87–2.97 Å
Volume 128.1 Å³ per formula unit, formation energy −2.898 eV/atom

### KH8O4F
Space group P2_1/c (No. 14), 56 atoms in the conventional cell
Cell: a = 6.719 Å, b = 13.171 Å, c = 6.575 Å, β = 90.45 °
K ×4 at 0.3325 0.3698 0.5015; neighbours 6 O at 2.74–2.77 Å
H ×4 at 0.3698 0.1323 0.4770; neighbours 1 O at 0.98 Å
H ×4 at 0.5881 0.3378 0.9350; neighbours 1 O at 0.97 Å
H ×4 at 0.9156 0.3306 0.7704; neighbours 1 O at 0.97 Å
H ×4 at 0.9068 0.2475 0.6013; neighbours 1 O at 0.97 Å
H ×4 at 0.8008 0.3946 0.4717; neighbours 1 O at 0.97 Å
H ×4 at 0.7466 0.0882 0.7471; neighbours 1 O at 0.97 Å
H ×4 at 0.8056 0.4918 0.9112; neighbours 1 O at 0.97 Å
H ×4 at 0.0649 0.0882 0.5885; neighbours 1 O at 0.97 Å
O ×4 at 0.4521 0.3240 0.8923; neighbours 2 H at 0.97 Å, 2 K at 2.75–2.77 Å
O ×4 at 0.9587 0.3148 0.6328; neighbours 2 H at 0.97 Å, 1 K at 2.76 Å
O ×4 at 0.7080 0.0688 0.8837; neighbours 2 H at 0.97 Å, 2 K at 2.74–2.77 Å
O ×4 at 0.1956 0.0629 0.6292; neighbours 2 H at 0.97 Å, 1 K at 2.75 Å
F ×4 at 0.8347 0.3690 0.0068
Volume 145.5 Å³ per formula unit, formation energy −1.388 eV/atom

### OsPdAl2
Space group P4/mmm (No. 123), 4 atoms in the conventional cell
Cell: a = 4.193 Å, c = 3.080 Å
Al ×2 at 0.0000 0.5000 0.5000; neighbours 4 Pd at 2.60 Å, 4 Os at 2.60 Å, 4 Al at 2.96 Å
Os ×1 at 0.0000 0.0000 0.0000; neighbours 8 Al at 2.60 Å, 4 Pd at 2.96 Å, 2 Os at 3.08 Å
Pd ×1 at 0.5000 0.5000 0.0000; neighbours 8 Al at 2.60 Å, 4 Os at 2.96 Å, 2 Pd at 3.08 Å
Volume 54.1 Å³ per formula unit, formation energy −0.698 eV/atom
Same arrangement of atoms: YScCd2

NdEu3
Space group P6_3/mmc (No. 194), 8 atoms in the conventional cell
Cell: a = 7.837 Å, c = 6.314 Å
Nd ×2 at 0.3333 0.6667 0.7500; neighbours 12 Eu at 3.86–3.92 Å
Eu ×6 at 0.3393 0.1697 0.7500; neighbours 8 Eu at 3.85–3.99 Å, 4 Nd at 3.86–3.92 Å
Volume 167.9 Å³ per formula unit, formation energy 0.107 eV/atom
Same arrangement of atoms: Li3Fe, Li3Be, CoPd3, DyHo3

---

Li2CoP2O7
Space group C2/c (No. 15), 48 atoms in the conventional cell
Cell: a = 9.106 Å, b = 4.682 Å, c = 11.605 Å, β = 94.15 °
Li ×8 at 0.1534 0.7527 0.1911; neighbours 4 O at 1.95–2.30 Å
Co ×4 at 0.2500 0.2500 0.0000; neighbours 6 O at 1.95–2.31 Å
P ×8 at 0.0533 0.7147 0.8691; neighbours 4 O at 1.48–1.66 Å
O ×8 at 0.0874 0.4241 0.0980; neighbours 1 P at 1.51 Å, 1 Li at 1.95 Å, 1 Co at 2.10 Å
O ×8 at 0.3319 0.9966 0.6645; neighbours 1 P at 1.53 Å, 2 Li at 2.04 Å, 1 Co at 2.31 Å
O ×8 at 0.3801 0.4373 0.5530; neighbours 1 P at 1.48 Å, 1 Co at 1.95 Å
O ×4 at 0.5000 0.3936 0.7500; neighbours 2 P at 1.66 Å, 2 Li at 2.30 Å
Volume 123.4 Å³ per formula unit, formation energy −2.370 eV/atom